## Relaxed crystal structure (calculated, ±0.7 kcal/mol per atom)

### Li4Ni3Ti3Sb2O16
Space group Cm (No. 8), 56 atoms in the conventional cell
Cell: a = 10.197 Å, b = 5.874 Å, c = 9.545 Å, β = 90.47 °
Li ×2 at 0.8370 0.5000 0.1049
Li ×2 at 0.5150 0.5000 0.0191
Li ×2 at 0.5007 0.5000 0.5050
Li ×2 at 0.6683 0.0000 0.5930
Ti ×4 at 0.9117 0.2530 0.7860
Ti ×2 at 0.8267 0.0000 0.2820
Ni ×2 at 0.6720 0.5000 0.7879
Ni ×4 at 0.5855 0.7572 0.2889
Sb ×2 at 0.8278 0.5000 0.5056
Sb ×2 at 0.6580 0.0000 0.0169
O ×4 at 0.9109 0.2513 0.4059
O ×2 at 0.9792 0.5000 0.6603
O ×2 at 0.8461 0.5000 0.8957
O ×2 at 0.9939 0.0000 0.6961
O ×2 at 0.9918 0.0000 0.2005
O ×4 at 0.7665 0.2748 0.6568
O ×2 at 0.8268 0.0000 0.8949
O ×2 at 0.6618 0.5000 0.4132
O ×4 at 0.7457 0.7804 0.1463
O ×2 at 0.6806 0.0000 0.3973
O ×4 at 0.5786 0.7536 0.9005
O ×2 at 0.5165 0.0000 0.1509
Volume 285.9 Å³ per formula unit, formation energy -1466 kcal/mol

---

## Relaxed crystal structures (±0.03 eV/atom)

Li4Ni3V2Sb3O16
Space group Cm (No. 8), 56 atoms in the conventional cell
Cell: a = 10.348 Å, b = 5.996 Å, c = 9.539 Å, β = 91.61 °
Li ×2; neighbours 4 O at 1.95–2.05 Å
Li ×2; neighbours 4 O at 1.73–2.14 Å
Li ×2; neighbours 4 O at 1.79–1.98 Å
Li ×2; neighbours 4 O at 1.92–2.09 Å
V ×2; neighbours 6 O at 1.82–2.26 Å
V ×2; neighbours 6 O at 1.67–2.57 Å
Ni ×2; neighbours 6 O at 2.01–2.12 Å
Ni ×4; neighbours 6 O at 1.99–2.23 Å
Sb ×4; neighbours 6 O at 1.93–2.02 Å
Sb ×2; neighbours 6 O at 1.94–2.03 Å
O ×4; neighbours 1 Li at 1.98 Å, 1 Sb at 2.00 Å, 1 V at 2.04 Å, 1 Ni at 2.08 Å
O ×2; neighbours 2 Sb at 2.02 Å, 1 Li at 2.09 Å, 1 V at 2.26 Å
O ×2; neighbours 2 Sb at 2.01 Å, 1 Ni at 2.04 Å, 1 Li at 2.05 Å
O ×2; neighbours 1 Li at 1.79 Å, 2 Sb at 2.00 Å, 1 Ni at 2.01 Å
O ×2; neighbours 1 Li at 1.73 Å, 1 Sb at 1.94 Å, 2 Ni at 1.99 Å
O ×4; neighbours 1 Sb at 1.93 Å, 1 Li at 1.99 Å, 1 Ni at 2.06 Å, 1 V at 2.16 Å
O ×2; neighbours 2 Sb at 2.00 Å, 1 Li at 2.14 Å, 1 V at 2.57 Å
O ×2; neighbours 1 V at 1.82 Å, 1 Li at 1.87 Å, 2 Ni at 2.03 Å
O ×4; neighbours 1 Li at 1.95 Å, 1 V at 1.96 Å, 1 Sb at 2.03 Å, 1 Ni at 2.15 Å
O ×2; neighbours 1 Li at 1.92 Å, 1 Sb at 1.95 Å, 2 Ni at 1.99 Å
O ×4; neighbours 1 Li at 1.94 Å, 1 Sb at 1.96 Å, 1 V at 2.06 Å, 1 Ni at 2.12 Å
O ×2; neighbours 1 V at 1.67 Å, 1 Li at 1.99 Å, 2 Ni at 2.23 Å
Volume 295.8 Å³ per formula unit, formation energy -1.904 eV/atom

---

Li4Ni2V3Sb3O16
Space group Cm (No. 8), 56 atoms in the conventional cell
Cell: a = 10.449 Å, b = 5.984 Å, c = 9.594 Å, β = 91.07 °
Li ×2; neighbours 4 O at 1.91–2.20 Å
Li ×2; neighbours 4 O at 1.71–2.07 Å
Li ×2; neighbours 4 O at 1.77–1.92 Å
Li ×2; neighbours 4 O at 1.92–2.07 Å
V ×2; neighbours 6 O at 1.99–2.08 Å
V ×4; neighbours 6 O at 1.98–2.05 Å
Ni ×2; neighbours 6 O at 2.00–2.34 Å
Ni ×2; neighbours 6 O at 2.04–2.37 Å
Sb ×4; neighbours 6 O at 1.95–2.01 Å
Sb ×2; neighbours 6 O at 1.96–2.01 Å
O ×4; neighbours 1 Li at 1.92 Å, 1 Sb at 2.01 Å, 1 V at 2.05 Å, 1 Ni at 2.06 Å
O ×2; neighbours 2 Sb at 2.00 Å, 1 Li at 2.07 Å, 1 Ni at 2.34 Å
O ×2; neighbours 2 Sb at 2.01 Å, 1 V at 2.08 Å, 1 Li at 2.20 Å
O ×2; neighbours 1 Li at 1.77 Å, 2 Sb at 2.01 Å, 1 V at 2.06 Å
O ×2; neighbours 1 Li at 1.71 Å, 1 Sb at 1.96 Å, 2 V at 2.03 Å
O ×4; neighbours 1 Sb at 1.95 Å, 1 V at 1.99 Å, 1 Li at 1.99 Å, 1 Ni at 2.30 Å
O ×2; neighbours 2 Sb at 2.00 Å, 1 Li at 2.07 Å, 1 Ni at 2.37 Å
O ×2; neighbours 1 Li at 1.86 Å, 2 V at 2.00 Å, 1 Ni at 2.00 Å
O ×4; neighbours 1 Li at 1.97 Å, 1 Sb at 1.99 Å, 1 V at 2.05 Å, 1 Ni at 2.07 Å
O ×2; neighbours 1 Li at 1.92 Å, 1 Sb at 1.98 Å, 2 V at 2.04 Å
O ×4; neighbours 1 Li at 1.92 Å, 1 Sb at 1.96 Å, 1 V at 2.01 Å, 1 Ni at 2.17 Å
O ×2; neighbours 1 Li at 1.91 Å, 2 V at 1.98 Å, 1 Ni at 2.04 Å
Volume 299.9 Å³ per formula unit, formation energy -1.987 eV/atom

---

Li3Ni2Si2O8
Space group Pc (No. 7), 30 atoms in the conventional cell
Cell: a = 6.559 Å, b = 4.920 Å, c = 10.182 Å, β = 90.36 °
Li ×2; neighbours 4 O at 1.94–2.16 Å
Li ×2; neighbours 4 O at 1.82–1.94 Å
Li ×2; neighbours 4 O at 1.98–2.09 Å
Si ×2; neighbours 4 O at 1.60–1.66 Å
Si ×2; neighbours 4 O at 1.60–1.67 Å
Ni ×2; neighbours 4 O at 1.80–1.90 Å
Ni ×2; neighbours 4 O at 1.90–1.99 Å
O ×2; neighbours 1 Si at 1.64 Å, 1 Ni at 1.80 Å, 1 Li at 1.97 Å
O ×2; neighbours 1 Si at 1.66 Å, 1 Ni at 1.90 Å, 2 Li at 1.98–2.16 Å
O ×2; neighbours 1 Si at 1.64 Å, 1 Ni at 1.81 Å, 1 Li at 1.92 Å
O ×2; neighbours 1 Si at 1.60 Å, 1 Ni at 1.93 Å, 1 Li at 1.94 Å
O ×2; neighbours 1 Si at 1.67 Å, 1 Ni at 1.88 Å, 2 Li at 1.94–2.09 Å
O ×2; neighbours 1 Si at 1.63 Å, 1 Ni at 1.99 Å, 2 Li at 2.00–2.02 Å
O ×2; neighbours 1 Si at 1.60 Å, 1 Li at 1.82 Å, 1 Ni at 1.90 Å
O ×2; neighbours 1 Si at 1.62 Å, 2 Li at 1.92–2.01 Å, 1 Ni at 1.98 Å
Volume 164.3 Å³ per formula unit, formation energy -2.250 eV/atom

---

Li4NiSi2O7
Space group C2 (No. 5), 112 atoms in the conventional cell
Cell: a = 14.916 Å, b = 4.432 Å, c = 17.683 Å, β = 109.92 °
Li ×4; neighbours 4 O at 1.87–2.16 Å
Li ×4; neighbours 4 O at 1.88–2.15 Å
Li ×4; neighbours 4 O at 1.89–2.09 Å
Li ×4; neighbours 4 O at 1.90–2.10 Å
Li ×4; neighbours 4 O at 1.90–2.00 Å
Li ×4; neighbours 4 O at 1.90–2.02 Å
Li ×4; neighbours 4 O at 1.88–2.03 Å
Li ×4; neighbours 4 O at 1.89–2.00 Å
Si ×4; neighbours 4 O at 1.60–1.69 Å
Si ×4; neighbours 4 O at 1.60–1.69 Å
Si ×4; neighbours 4 O at 1.60–1.70 Å
Si ×4; neighbours 4 O at 1.60–1.70 Å
Ni ×4; neighbours 4 O at 1.94–1.97 Å
Ni ×4; neighbours 4 O at 1.95–1.97 Å
O ×2; neighbours 2 Si at 1.70 Å, 2 Li at 2.10 Å
O ×4; neighbours 2 Si at 1.69 Å, 2 Li at 2.09–2.16 Å
O ×2; neighbours 2 Si at 1.69 Å, 2 Li at 2.15 Å
O ×4; neighbours 1 Si at 1.63 Å, 2 Li at 1.92–1.99 Å, 1 Ni at 1.97 Å
O ×4; neighbours 1 Si at 1.63 Å, 2 Li at 1.93–1.97 Å, 1 Ni at 1.97 Å
O ×4; neighbours 1 Si at 1.63 Å, 2 Li at 1.94–1.95 Å, 1 Ni at 1.94 Å
O ×4; neighbours 1 Si at 1.63 Å, 2 Li at 1.94 Å, 1 Ni at 1.95 Å
O ×4; neighbours 1 Si at 1.63 Å, 2 Li at 1.95–2.02 Å, 1 Ni at 1.97 Å
O ×4; neighbours 1 Si at 1.62 Å, 2 Li at 1.95–2.03 Å, 1 Ni at 1.96 Å
O ×4; neighbours 1 Si at 1.62 Å, 1 Ni at 1.95 Å, 2 Li at 1.96–2.00 Å
O ×4; neighbours 1 Si at 1.62 Å, 1 Ni at 1.96 Å, 2 Li at 1.96–2.00 Å
O ×4; neighbours 1 Si at 1.60 Å, 3 Li at 1.89–1.95 Å
O ×4; neighbours 1 Si at 1.60 Å, 3 Li at 1.88–1.93 Å
O ×4; neighbours 1 Si at 1.60 Å, 3 Li at 1.88–1.90 Å
O ×4; neighbours 1 Si at 1.60 Å, 3 Li at 1.87–1.91 Å
Volume 137.4 Å³ per formula unit, formation energy -2.591 eV/atom